# Relaxed crystal structures (computed, ±0.05 eV per atom)

### Mg4AlSi6
Space group C2/m (No. 12), 22 atoms in the conventional cell
Cell: a = 16.297 Å, b = 3.669 Å, c = 6.658 Å, β = 91.79 °
Mg ×4 at 0.5801 0.0000 0.4057; neighbours 2 Mg at 2.93–3.15 Å, 8 Si at 2.94–3.04 Å, 1 Al at 2.96 Å
Mg ×4 at 0.8328 0.5000 0.0098; neighbours 1 Al at 2.73 Å, 7 Si at 2.75–3.03 Å, 3 Mg at 3.15–3.26 Å
Al ×2 at 0.5000 0.0000 0.0000; neighbours 4 Si at 2.61 Å, 4 Mg at 2.73–2.96 Å
Si ×4 at 0.5518 0.5000 0.7559; neighbours 1 Si at 2.39 Å, 2 Al at 2.61 Å, 6 Mg at 3.00–3.03 Å
Si ×4 at 0.7113 0.5000 0.2874; neighbours 3 Si at 2.45–2.48 Å, 5 Mg at 2.75–2.94 Å
Si ×4 at 0.6915 0.5000 0.6548; neighbours 4 Si at 2.39–2.48 Å, 4 Mg at 2.93–3.04 Å
Volume 198.9 Å³ per formula unit, formation energy 1.48 eV per formula unit

### Lu5CuPb3
Space group P6_3/mcm (No. 193), 18 atoms in the conventional cell
Cell: a = 8.877 Å, c = 6.414 Å
Lu ×6 at 0.0000 0.7439 0.2500; neighbours 2 Cu at 2.78 Å, 5 Pb at 3.04–3.42 Å, 10 Lu at 3.72–3.94 Å
Lu ×4 at 0.6667 0.3333 0.0000; neighbours 6 Pb at 3.18 Å, 8 Lu at 3.21–3.72 Å
Cu ×2 at 0.0000 0.0000 0.0000; neighbours 6 Lu at 2.78 Å, 2 Cu at 3.21 Å
Pb ×6 at 0.0000 0.3886 0.2500; neighbours 9 Lu at 3.04–3.42 Å
Volume 218.8 Å³ per formula unit, formation energy -5.30 eV per formula unit
Same arrangement of atoms: Ce5AgSn3, Tb5CuPb3, Ce5AgPb3, Ho5CuPb3

### Cs2RbScBr6
Space group Fm-3m (No. 225), 40 atoms in the conventional cell
Cell: a = 11.558 Å
Cs ×8 at 0.7500 0.2500 0.2500; neighbours 12 Br at 4.10 Å
Rb ×4 at 0.5000 0.5000 0.5000; neighbours 6 Br at 3.16 Å
Sc ×4 at 0.0000 0.0000 0.0000; neighbours 6 Br at 2.62 Å
Br ×24 at 0.2268 0.5000 0.5000; neighbours 1 Sc at 2.62 Å, 1 Rb at 3.16 Å, 4 Cs at 4.10 Å
Volume 386.0 Å³ per formula unit, formation energy -20.46 eV per formula unit
Same arrangement of atoms: K2TlRhF6, Ba2YBiO6, Sr2ZnWO6, K2InAsCl6

### K2FeH3P2O8F2
Space group P2_1 (No. 4), 36 atoms in the conventional cell
Cell: a = 4.763 Å, b = 8.291 Å, c = 10.751 Å, β = 92.48 °
K ×2 at 0.0107 0.3990 0.5805; neighbours 7 O at 2.68–3.50 Å, 2 F at 2.70–2.72 Å
K ×2 at 0.9957 0.6029 0.9154; neighbours 7 O at 2.68–3.50 Å, 2 F at 2.70 Å
Fe ×2 at 0.0027 0.4965 0.2503; neighbours 2 F at 1.93–1.94 Å, 4 O at 1.98–2.03 Å
P ×2 at 0.4892 0.7378 0.1618; neighbours 4 O at 1.50–1.58 Å
P ×2 at 0.5192 0.2561 0.3342; neighbours 4 O at 1.52–1.59 Å
H ×2 at 0.4589 0.8450 0.9751; neighbours 1 O at 0.99 Å
H ×2 at 0.5382 0.1558 0.5231; neighbours 1 O at 0.99 Å
H ×2 at 0.4787 0.9807 0.2459; neighbours 1 O at 1.05 Å
O ×2 at 0.2687 0.6104 0.1381; neighbours 1 P at 1.50 Å, 1 Fe at 2.02 Å, 1 K at 2.68 Å
O ×2 at 0.7334 0.3896 0.3584; neighbours 1 P at 1.52 Å, 1 Fe at 1.98 Å, 1 K at 2.68 Å
O ×2 at 0.6025 0.7967 0.0332; neighbours 1 H at 0.99 Å, 1 P at 1.58 Å, 3 K at 2.81–3.50 Å
O ×2 at 0.3991 0.2070 0.4652; neighbours 1 H at 0.99 Å, 1 P at 1.59 Å, 3 K at 2.77–3.50 Å
O ×2 at 0.7466 0.6922 0.2396; neighbours 1 P at 1.50 Å, 1 Fe at 2.03 Å, 1 K at 2.80 Å
O ×2 at 0.2602 0.3078 0.2572; neighbours 1 P at 1.52 Å, 1 Fe at 1.99 Å, 1 K at 2.76 Å
O ×2 at 0.3414 0.8859 0.2205; neighbours 1 H at 1.05 Å, 1 P at 1.56 Å, 2 K at 2.78 Å
O ×2 at 0.6566 0.1084 0.2793; neighbours 1 P at 1.52 Å, 2 K at 2.73–2.75 Å
F ×2 at 0.8203 0.4095 0.0996; neighbours 1 Fe at 1.94 Å, 2 K at 2.70 Å
F ×2 at 0.1814 0.5925 0.3967; neighbours 1 Fe at 1.93 Å, 2 K at 2.70–2.72 Å
Volume 212.0 Å³ per formula unit, formation energy -40.30 eV per formula unit


# Relaxed crystal structures (±0.07 eV/atom)

### MgV2O4
Space group P3 (No. 143), 42 atoms in the conventional cell
Cell: a = 5.922 Å, c = 14.594 Å
Mg ×1; neighbours 4 O at 1.95–1.99 Å
Mg ×1; neighbours 4 O at 1.95–1.98 Å
Mg ×1; neighbours 6 O at 2.05–2.08 Å
Mg ×1; neighbours 4 O at 1.93–1.96 Å
Mg ×1; neighbours 6 O at 2.05–2.08 Å
Mg ×1; neighbours 4 O at 1.97–1.99 Å
V ×3; neighbours 6 O at 1.98–2.08 Å
V ×3; neighbours 6 O at 1.98–2.08 Å
V ×1; neighbours 6 O at 2.01 Å
V ×1; neighbours 4 O at 1.90–1.92 Å
V ×3; neighbours 6 O at 1.99–2.06 Å
V ×1; neighbours 4 O at 1.91 Å
O ×3; neighbours 2 Mg at 1.95–2.05 Å, 2 V at 1.98 Å
O ×1; neighbours 1 Mg at 1.98 Å, 3 V at 2.02 Å
O ×3; neighbours 2 Mg at 1.95–2.05 Å, 2 V at 1.98 Å
O ×3; neighbours 3 V at 1.92–2.04 Å, 1 Mg at 2.08 Å
O ×1; neighbours 1 Mg at 1.93 Å, 3 V at 2.02 Å
O ×1; neighbours 4 V at 1.91–2.08 Å
O ×3; neighbours 1 Mg at 1.96 Å, 3 V at 1.99–2.03 Å
O ×3; neighbours 1 Mg at 1.97 Å, 3 V at 2.01 Å
O ×1; neighbours 1 Mg at 1.99 Å, 3 V at 2.02 Å
O ×1; neighbours 4 V at 1.90–2.08 Å
O ×3; neighbours 3 V at 1.91–2.06 Å, 1 Mg at 2.08 Å
O ×1; neighbours 1 Mg at 1.99 Å, 3 V at 2.02 Å
Volume 73.9 Å³ per formula unit, formation energy -2.715 eV/atom
Same arrangement of atoms: CaV2O4

### UNi4Al
Space group F-43m (No. 216), 24 atoms in the conventional cell
Cell: a = 6.870 Å
U ×4; neighbours 12 Ni at 2.85 Å, 4 Al at 2.98 Å, 12 U at 4.86 Å
Al ×4; neighbours 12 Ni at 2.85 Å, 4 U at 2.98 Å
Ni ×16; neighbours 6 Ni at 2.41–2.45 Å, 3 Al at 2.85 Å, 3 U at 2.85 Å
Volume 81.1 Å³ per formula unit, formation energy -0.396 eV/atom
Same arrangement of atoms: CeYCo4, MgPrNi4, MgLaNi4

### CsBi3S5
Space group Pnma (No. 62), 36 atoms in the conventional cell
Cell: a = 12.041 Å, b = 4.044 Å, c = 20.972 Å
Cs ×4; neighbours 8 S at 3.41–3.77 Å
Bi ×4; neighbours 6 S at 2.63–3.22 Å
Bi ×4; neighbours 6 S at 2.60–3.18 Å
Bi ×4; neighbours 6 S at 2.78–2.85 Å
S ×4; neighbours 3 Bi at 2.71–3.22 Å, 3 Cs at 3.62–3.77 Å
S ×4; neighbours 3 Bi at 2.63–2.81 Å, 2 Cs at 3.72 Å
S ×4; neighbours 6 Bi at 2.78–3.18 Å
S ×4; neighbours 3 Bi at 2.67–2.78 Å, 1 Cs at 3.41 Å
S ×4; neighbours 3 Bi at 2.60–2.85 Å, 2 Cs at 3.44 Å
Volume 255.3 Å³ per formula unit, formation energy -0.544 eV/atom

### CaY5Mo2O12
Space group P1 (No. 1), 20 atoms in the conventional cell
Cell: a = 5.753 Å, b = 6.447 Å, c = 9.084 Å, α = 110.31 °, β = 90.43 °, γ = 116.12 °
Ca ×1; neighbours 6 O at 2.23–2.42 Å
Y ×1; neighbours 5 O at 2.17–2.22 Å
Y ×1; neighbours 5 O at 2.16–2.30 Å
Y ×1; neighbours 5 O at 2.15–2.21 Å
Y ×1; neighbours 7 O at 2.27–2.64 Å
Y ×1; neighbours 7 O at 2.22–2.66 Å
Mo ×1; neighbours 6 O at 2.04–2.18 Å, 1 Mo at 2.62 Å
Mo ×1; neighbours 6 O at 1.91–2.21 Å, 1 Mo at 2.62 Å
O ×1; neighbours 2 Mo at 2.17–2.21 Å, 2 Y at 2.25–2.32 Å, 1 Ca at 2.42 Å
O ×1; neighbours 2 Mo at 2.07–2.09 Å, 2 Y at 2.20–2.66 Å
O ×1; neighbours 2 Mo at 2.18 Å, 1 Y at 2.21 Å, 1 Ca at 2.23 Å
O ×1; neighbours 2 Mo at 1.91–2.04 Å
O ×1; neighbours 4 Y at 2.21–2.64 Å
O ×1; neighbours 4 Y at 2.16–2.30 Å
O ×1; neighbours 4 Y at 2.16–2.31 Å
O ×1; neighbours 1 Mo at 2.09 Å, 2 Y at 2.15–2.22 Å, 1 Ca at 2.24 Å
O ×1; neighbours 1 Mo at 2.05 Å, 2 Y at 2.30–2.34 Å, 1 Ca at 2.39 Å
O ×1; neighbours 1 Mo at 2.11 Å, 2 Y at 2.26 Å, 1 Ca at 2.35 Å
O ×1; neighbours 1 Mo at 2.07 Å, 2 Y at 2.15–2.23 Å, 1 Ca at 2.24 Å
O ×1; neighbours 4 Y at 2.21–2.63 Å
Volume 278.5 Å³ per formula unit, formation energy -3.134 eV/atom

### Li4MgNi3O8
Space group C2/c (No. 15), 64 atoms in the conventional cell
Cell: a = 9.996 Å, b = 5.694 Å, c = 9.911 Å, β = 109.99 °
Li ×4; neighbours 6 O at 2.03–2.06 Å
Li ×4; neighbours 6 O at 2.00–2.17 Å
Li ×8; neighbours 6 O at 1.99–2.26 Å
Mg ×4; neighbours 6 O at 2.01–2.03 Å
Ni ×4; neighbours 6 O at 1.89–2.08 Å
Ni ×4; neighbours 6 O at 1.88 Å
Ni ×4; neighbours 6 O at 1.90–2.08 Å
O ×8; neighbours 3 Ni at 1.88–2.08 Å, 3 Li at 1.99–2.12 Å
O ×8; neighbours 2 Ni at 1.90 Å, 1 Mg at 2.03 Å, 3 Li at 2.06–2.22 Å
O ×8; neighbours 2 Ni at 1.89 Å, 1 Mg at 2.02 Å, 3 Li at 2.04–2.26 Å
O ×8; neighbours 2 Ni at 1.89 Å, 1 Mg at 2.01 Å, 3 Li at 2.03–2.17 Å
Volume 132.5 Å³ per formula unit, formation energy -1.779 eV/atom

### C2HN3
Space group Pbam (No. 55), 72 atoms in the conventional cell
Cell: a = 12.668 Å, b = 16.593 Å, c = 3.431 Å
H ×4; neighbours 1 N at 1.02 Å
H ×4; neighbours 1 N at 1.02 Å
H ×4; neighbours 1 N at 1.02 Å
C ×4; neighbours 3 N at 1.33–1.38 Å
C ×4; neighbours 3 N at 1.32–1.41 Å
C ×4; neighbours 3 N at 1.32–1.39 Å
C ×4; neighbours 3 N at 1.30–1.39 Å
C ×4; neighbours 3 N at 1.32–1.37 Å
C ×4; neighbours 3 N at 1.31–1.36 Å
N ×4; neighbours 2 C at 1.32 Å
N ×4; neighbours 2 C at 1.33 Å
N ×4; neighbours 3 C at 1.39–1.41 Å
N ×4; neighbours 2 C at 1.33–1.35 Å
N ×4; neighbours 2 C at 1.30–1.36 Å
N ×4; neighbours 2 C at 1.32–1.34 Å
N ×4; neighbours 1 H at 1.02 Å, 2 C at 1.37 Å
N ×4; neighbours 2 C at 1.32–1.36 Å
N ×4; neighbours 2 H at 1.02 Å, 1 C at 1.31 Å
Volume 60.1 Å³ per formula unit, formation energy 0.112 eV/atom

### Ca2Cr2Si3O12
Space group I4_1/acd (No. 142), 152 atoms in the conventional cell
Cell: a = 11.871 Å, c = 11.643 Å
Ca ×16; neighbours 8 O at 2.30–2.49 Å
Cr ×16; neighbours 6 O at 1.89–1.95 Å
Si ×16; neighbours 4 O at 1.63 Å
Si ×8; neighbours 4 O at 1.65 Å
O ×32; neighbours 1 Si at 1.64 Å, 1 Cr at 1.95 Å, 2 Ca at 2.34–2.42 Å
O ×32; neighbours 1 Si at 1.65 Å, 1 Cr at 1.89 Å, 1 Ca at 2.49 Å
O ×32; neighbours 1 Si at 1.63 Å, 1 Cr at 1.89 Å, 1 Ca at 2.30 Å
Volume 205.1 Å³ per formula unit, formation energy -2.841 eV/atom
Same arrangement of atoms: Ca2Fe2Si3O12, Ca2Mn2Si3O12, Mg2V2Si3O12, Mg2Cr2Si3O12

### CdDy2S4
Space group Fd-3m (No. 227), 56 atoms in the conventional cell
Cell: a = 11.185 Å
Dy ×16; neighbours 6 S at 2.72 Å
Cd ×8; neighbours 4 S at 2.55 Å
S ×32; neighbours 1 Cd at 2.55 Å, 3 Dy at 2.72 Å
Volume 174.9 Å³ per formula unit, formation energy -1.925 eV/atom
Same arrangement of atoms: CoRh2S4, ZnAl2Se4, Sc2MnS4, MgCu2O4